# Relaxed crystal structures (calculated, ±0.05 eV per atom)

### NaLiMg14O15
Space group Pmm2 (No. 25), 31 atoms in the conventional cell
Cell: a = 4.197 Å, b = 8.490 Å, c = 8.411 Å
Na ×1 at 0.5000 0.5000 0.0052
Li ×1 at 0.5000 0.0000 0.0080
Mg ×1 at 0.5000 0.0000 0.4970
Mg ×1 at 0.5000 0.5000 0.4801
Mg ×2 at 0.0000 0.2435 0.9991
Mg ×2 at 0.0000 0.2504 0.5010
Mg ×1 at 0.0000 0.0000 0.7569
Mg ×1 at 0.0000 0.5000 0.7562
Mg ×1 at 0.0000 0.0000 0.2419
Mg ×1 at 0.0000 0.5000 0.2337
Mg ×2 at 0.5000 0.2220 0.7598
Mg ×2 at 0.5000 0.2466 0.2381
O ×1 at 0.5000 0.0000 0.7359
O ×1 at 0.5000 0.0000 0.2609
O ×1 at 0.5000 0.5000 0.2567
O ×2 at 0.0000 0.2584 0.7499
O ×2 at 0.0000 0.2534 0.2515
O ×1 at 0.0000 0.0000 0.9974
O ×1 at 0.0000 0.5000 0.9853
O ×1 at 0.0000 0.0000 0.5027
O ×1 at 0.0000 0.5000 0.5181
O ×2 at 0.5000 0.2434 0.9936
O ×2 at 0.5000 0.2617 0.5141
Volume 299.7 Å³ per formula unit, formation energy -88.55 eV per formula unit

---

### Hg2TeSe
Space group R-3m (No. 166), 12 atoms in the conventional cell
Cell: a = 4.111 Å, c = 20.356 Å
Hg ×6 at 0.0000 0.0000 0.2449
Te ×3 at 0.6667 0.3333 0.3333
Se ×3 at 0.3333 0.6667 0.1667
Volume 99.3 Å³ per formula unit, formation energy -0.46 eV per formula unit
Same arrangement of atoms: LiScS2, CdMnO2, CeNdS2, TaNbN2

---

### Mn5H22As4O26
Space group P-1 (No. 2), 57 atoms in the conventional cell
Cell: a = 6.751 Å, b = 7.863 Å, c = 10.634 Å, α = 81.41 °, β = 81.23 °, γ = 83.98 °
Mn ×1 at 0.0000 0.0000 0.0000
Mn ×2 at 0.5995 0.0832 0.5944
Mn ×2 at 0.8922 0.3618 0.4318
As ×2 at 0.4030 0.3756 0.3635
As ×2 at 0.9211 0.9617 0.3336
H ×2 at 0.2125 0.1905 0.2944
H ×2 at 0.5292 0.2723 0.7853
H ×2 at 0.3739 0.1313 0.8167
H ×2 at 0.7417 0.5271 0.2252
H ×2 at 0.8976 0.6587 0.2325
H ×2 at 0.3573 0.0191 0.0983
H ×2 at 0.2698 0.2113 0.0604
H ×2 at 0.8045 0.3469 0.0226
H ×2 at 0.8690 0.2381 0.1490
H ×2 at 0.6672 0.5290 0.8809
H ×2 at 0.8970 0.5357 0.8711
O ×2 at 0.3588 0.1888 0.3041
O ×2 at 0.4844 0.5101 0.2345
O ×2 at 0.1807 0.4415 0.4411
O ×2 at 0.5786 0.3180 0.4602
O ×2 at 0.9067 0.8808 0.1978
O ×2 at 0.6980 0.9507 0.4282
O ×2 at 0.9764 0.1706 0.2987
O ×2 at 0.1038 0.8482 0.4101
O ×2 at 0.5157 0.1481 0.7871
O ×2 at 0.8788 0.5342 0.2439
O ×2 at 0.2719 0.0928 0.0431
O ×2 at 0.8300 0.2297 0.0657
O ×2 at 0.7721 0.5521 0.9291
Volume 549.7 Å³ per formula unit, formation energy -81.99 eV per formula unit

---

### BaO
Space group P1 (No. 1), 100 atoms in the conventional cell
Cell: a = 12.945 Å, b = 13.166 Å, c = 13.434 Å, α = 98.10 °, β = 96.29 °, γ = 90.15 °
Ba: neighbours 4 to 7 O at 2.37–3.61 Å
O: neighbours 4 to 7 Ba at 2.37–3.61 Å
Volume 45.1 Å³ per formula unit, formation energy -5.36 eV per formula unit

---

### MoCoP2
Space group P6_3/mmc (No. 194), 8 atoms in the conventional cell
Cell: a = 3.292 Å, c = 11.148 Å
Co ×2 at 0.0000 0.0000 0.0000
Mo ×2 at 0.0000 0.0000 0.2500
P ×4 at 0.3333 0.6667 0.1097
Volume 52.3 Å³ per formula unit, formation energy -2.52 eV per formula unit

---

### PbH5CN2Br3
Space group P1 (No. 1), 12 atoms in the conventional cell
Cell: a = 5.936 Å, b = 5.965 Å, c = 5.968 Å, α = 80.88 °, β = 89.88 °, γ = 89.70 °
H ×1 at 0.7376 0.5577 0.6968
H ×1 at 0.7128 0.2966 0.4099
H ×1 at 0.3100 0.5896 0.4352
H ×1 at 0.4671 0.3125 0.2528
H ×1 at 0.5068 0.7299 0.7173
Pb ×1 at 0.0367 0.9962 0.9968
C ×1 at 0.4772 0.5255 0.4812
Br ×1 at 0.0616 0.4905 0.9831
Br ×1 at 0.5354 0.9954 0.0018
Br ×1 at 0.0447 0.0263 0.5113
N ×1 at 0.5597 0.3697 0.3735
N ×1 at 0.5821 0.6100 0.6403
Volume 208.7 Å³ per formula unit, formation energy -5.77 eV per formula unit